Relaxed crystal structures (computed, machine-learned potential, ±0.07 eV/atom)

### PuCo2Si2
Space group I4/mmm (No. 139), 10 atoms in the conventional cell
Cell: a = 3.861 Å, c = 9.852 Å
Pu ×2 at 0.5000 0.5000 0.5000; neighbours 10 Si at 3.00–3.68 Å, 8 Co at 3.13 Å, 4 Pu at 3.86 Å
Co ×4 at 0.5000 0.0000 0.7500; neighbours 4 Si at 2.28 Å, 4 Co at 2.73 Å, 4 Pu at 3.13 Å
Si ×4 at 0.0000 0.0000 0.6266; neighbours 4 Co at 2.28 Å, 1 Si at 2.49 Å, 5 Pu at 3.00–3.68 Å
Volume 73.4 Å³ per formula unit, formation energy -0.716 eV/atom

### MgCrFeBi2O6
Space group P1 (No. 1), 11 atoms in the conventional cell
Cell: a = 5.476 Å, b = 5.518 Å, c = 6.188 Å, α = 71.37 °, β = 69.79 °, γ = 61.70 °
Mg ×1 at 0.6478 0.6508 0.1178; neighbours 6 O at 2.03–2.47 Å
Cr ×1 at 0.8091 0.7937 0.5863; neighbours 4 O at 1.99–2.06 Å
Fe ×1 at 0.2785 0.2797 0.2800; neighbours 4 O at 1.97–2.06 Å
Bi ×1 at 0.4460 0.4176 0.6997; neighbours 4 O at 2.09–2.71 Å
Bi ×1 at 0.9834 0.0158 0.0614; neighbours 6 O at 2.13–2.86 Å
O ×1 at 0.4827 0.9970 0.8389; neighbours 1 Cr at 2.05 Å, 2 Bi at 2.14–2.57 Å, 1 Mg at 2.19 Å
O ×1 at 0.5568 0.4065 0.0003; neighbours 1 Mg at 2.03 Å, 1 Fe at 2.06 Å, 2 Bi at 2.12–2.36 Å
O ×1 at 0.6138 0.9108 0.3160; neighbours 1 Fe at 2.00 Å, 1 Cr at 2.06 Å, 1 Mg at 2.08 Å, 1 Bi at 2.29 Å
O ×1 at 0.1741 0.6570 0.3435; neighbours 1 Cr at 2.01 Å, 1 Fe at 2.01 Å, 2 Bi at 2.27–2.71 Å, 1 Mg at 2.47 Å
O ×1 at 0.0109 0.6128 0.8455; neighbours 1 Cr at 1.99 Å, 1 Mg at 2.09 Å, 2 Bi at 2.09–2.86 Å
O ×1 at 0.9215 0.2663 0.2917; neighbours 1 Fe at 1.97 Å, 1 Bi at 2.13 Å, 1 Mg at 2.13 Å
Volume 151.7 Å³ per formula unit, formation energy -1.580 eV/atom

### NbFeSi
Space group Pnma (No. 62), 12 atoms in the conventional cell
Cell: a = 6.187 Å, b = 3.709 Å, c = 7.050 Å
Nb ×4 at 0.5181 0.2500 0.3150; neighbours 6 Si at 2.64–3.39 Å, 6 Fe at 2.76–2.91 Å, 6 Nb at 3.21–3.71 Å
Fe ×4 at 0.6479 0.2500 0.9364; neighbours 4 Si at 2.30–2.39 Å, 2 Fe at 2.76 Å, 6 Nb at 2.76–2.91 Å
Si ×4 at 0.7769 0.2500 0.6175; neighbours 4 Fe at 2.30–2.39 Å, 6 Nb at 2.64–3.39 Å
Volume 40.5 Å³ per formula unit, formation energy -0.605 eV/atom

### BaMg6Al
Space group Amm2 (No. 38), 16 atoms in the conventional cell
Cell: a = 4.917 Å, b = 6.229 Å, c = 14.147 Å
Ba ×2 at 0.0000 0.0000 0.7067; neighbours 2 Al at 3.42 Å, 14 Mg at 3.46–4.14 Å, 2 Ba at 4.92 Å
Mg ×4 at 0.0000 0.2633 0.9362; neighbours 1 Al at 2.91 Å, 6 Mg at 2.95–3.28 Å, 2 Ba at 3.64–4.10 Å
Mg ×4 at 0.5000 0.7503 0.5722; neighbours 2 Al at 2.95 Å, 6 Mg at 3.11–3.46 Å, 2 Ba at 3.48 Å
Mg ×2 at 0.5000 0.5000 0.7904; neighbours 4 Mg at 3.36–3.46 Å, 4 Ba at 4.14 Å
Mg ×2 at 0.5000 0.0000 0.8787; neighbours 8 Mg at 3.07–3.36 Å, 2 Ba at 3.46 Å
Al ×2 at 0.0000 0.5000 0.6065; neighbours 6 Mg at 2.91–2.95 Å, 2 Ba at 3.42 Å
Volume 216.6 Å³ per formula unit, formation energy 0.045 eV/atom

### Y4CoB13
Space group P4/mnc (No. 128), 36 atoms in the conventional cell
Cell: a = 7.297 Å, c = 6.880 Å
Y ×8 at 0.1805 0.6842 0.0000; neighbours 15 B at 2.56–2.90 Å, 1 Co at 2.69 Å, 7 Y at 3.44–3.81 Å
Co ×2 at 0.5000 0.5000 0.0000; neighbours 8 B at 2.16 Å, 4 Y at 2.69 Å
B ×2 at 0.5000 0.5000 0.5000; neighbours 4 Y at 2.65 Å
B ×8 at 0.4092 0.9092 0.2500; neighbours 3 B at 1.79–1.87 Å, 6 Y at 2.71–2.90 Å
B ×16 at 0.6699 0.5392 0.2536; neighbours 3 B at 1.79 Å, 1 Co at 2.16 Å, 4 Y at 2.56–2.69 Å
Volume 183.2 Å³ per formula unit, formation energy -0.520 eV/atom

### KSmHfSnO6
Space group F-43m (No. 216), 40 atoms in the conventional cell
Cell: a = 8.084 Å
K ×4 at 0.2500 0.2500 0.2500; neighbours 12 O at 2.86 Å
Sm ×4 at 0.7500 0.7500 0.7500; neighbours 12 O at 2.86 Å
Hf ×4 at 0.0000 0.5000 0.0000; neighbours 6 O at 2.03 Å
Sn ×4 at 0.0000 0.5000 0.5000; neighbours 6 O at 2.01 Å
O ×24 at 0.0000 0.7484 0.5000; neighbours 1 Sn at 2.01 Å, 1 Hf at 2.03 Å, 2 K at 2.86 Å, 2 Sm at 2.86 Å
Volume 132.1 Å³ per formula unit, formation energy -2.866 eV/atom

### GaH15C5P2N2O8
Space group Pnnm (No. 58), 132 atoms in the conventional cell
Cell: a = 8.864 Å, b = 15.036 Å, c = 8.903 Å
Ga ×4 at 0.0000 0.5000 0.7464; neighbours 4 O at 1.82–1.84 Å
P ×4 at 0.1666 0.5828 0.0000; neighbours 4 O at 1.49–1.56 Å
P ×4 at 0.1500 0.3911 0.5000; neighbours 4 O at 1.50–1.56 Å
H ×4 at 0.3063 0.7006 0.0000; neighbours 1 O at 1.02 Å
H ×8 at 0.8492 0.1271 0.5993; neighbours 1 C at 1.09 Å
H ×4 at 0.6207 0.1860 0.5000; neighbours 1 N at 1.05 Å
H ×8 at 0.7140 0.2394 0.7351; neighbours 1 C at 1.09 Å
H ×8 at 0.8115 0.3255 0.6372; neighbours 1 C at 1.09 Å
H ×8 at 0.4690 0.2923 0.6421; neighbours 1 C at 1.09 Å
H ×8 at 0.5676 0.3806 0.7347; neighbours 1 C at 1.09 Å
H ×4 at 0.6332 0.4410 0.5000; neighbours 1 N at 1.04 Å
H ×4 at 0.4445 0.4191 0.5000; neighbours 1 N at 1.05 Å
H ×4 at 0.9521 0.2111 0.5000; neighbours 1 C at 1.08 Å
C ×8 at 0.7117 0.2829 0.6371; neighbours 2 H at 1.09 Å, 1 N at 1.49 Å, 1 C at 1.51 Å
C ×8 at 0.5669 0.3360 0.6385; neighbours 2 H at 1.09 Å, 1 N at 1.49 Å, 1 C at 1.51 Å
C ×4 at 0.8526 0.1691 0.5000; neighbours 3 H at 1.08 Å, 1 N at 1.47 Å
N ×4 at 0.7179 0.2265 0.5000; neighbours 1 H at 1.05 Å, 3 C at 1.47 Å
N ×4 at 0.5526 0.3904 0.5000; neighbours 2 H at 1.04 Å, 2 C at 1.49 Å
O ×4 at 0.0369 0.6456 0.0000; neighbours 1 P at 1.49 Å
O ×4 at 0.3206 0.6335 0.0000; neighbours 1 H at 1.02 Å, 1 P at 1.56 Å
O ×8 at 0.1692 0.5226 0.8594; neighbours 1 P at 1.55 Å, 1 Ga at 1.84 Å
O ×4 at 0.2687 0.4640 0.5000; neighbours 1 P at 1.52 Å
O ×4 at 0.2184 0.2996 0.5000; neighbours 1 P at 1.50 Å
O ×8 at 0.0439 0.4004 0.6395; neighbours 1 P at 1.56 Å, 1 Ga at 1.82 Å
Volume 296.6 Å³ per formula unit, formation energy -0.964 eV/atom

### K2CaPrO4
Space group P2/m (No. 10), 8 atoms in the conventional cell
Cell: a = 5.982 Å, b = 3.528 Å, c = 6.443 Å, β = 107.81 °
K ×1 at 0.0000 0.0000 0.0000; neighbours 6 O at 2.69–2.75 Å
K ×1 at 0.5000 0.5000 0.0000; neighbours 6 O at 2.80–2.88 Å
Ca ×1 at 0.5000 0.0000 0.5000; neighbours 6 O at 2.38–2.40 Å
Pr ×1 at 0.0000 0.5000 0.5000; neighbours 6 O at 2.17–2.31 Å
O ×2 at 0.7536 0.5000 0.6859; neighbours 1 Pr at 2.17 Å, 2 Ca at 2.40 Å, 3 K at 2.75–2.88 Å
O ×2 at 0.2177 0.0000 0.6913; neighbours 2 Pr at 2.31 Å, 1 Ca at 2.38 Å, 3 K at 2.69–2.80 Å
Volume 129.5 Å³ per formula unit, formation energy -2.677 eV/atom